## Crystal structures (calculated, machine-learned potential, ±0.05 eV per atom)

Ho2Ni2In
Space group Cmmm (No. 65), 10 atoms in the conventional cell
Cell: a = 3.921 Å, b = 13.980 Å, c = 3.597 Å
Ho ×4 at 0.0000 0.1377 0.5000; neighbours 6 Ni at 2.79–2.93 Å, 4 In at 3.28 Å, 7 Ho at 3.60–3.92 Å
In ×2 at 0.5000 0.0000 0.0000; neighbours 2 Ni at 2.76 Å, 8 Ho at 3.28 Å
Ni ×4 at 0.0000 0.3028 0.0000; neighbours 2 Ni at 2.45 Å, 1 In at 2.76 Å, 6 Ho at 2.79–2.93 Å
Volume 98.6 Å³ per formula unit, formation energy -2.90 eV per formula unit

Sr3Hf2O7
Space group Ccce (No. 68), 48 atoms in the conventional cell, origin choice 2
Cell: a = 5.710 Å, b = 21.242 Å, c = 5.710 Å
Sr ×8 at 0.5000 0.5615 0.2500; neighbours 9 O at 2.44–3.12 Å
Sr ×4 at 0.0000 0.2500 0.2500; neighbours 12 O at 2.60–3.19 Å
Hf ×8 at 0.5000 0.6517 0.7500; neighbours 6 O at 2.06–2.09 Å
O ×8 at 0.5000 0.5536 0.7500; neighbours 1 Hf at 2.08 Å, 5 Sr at 2.44–2.86 Å
O ×16 at 0.6977 0.3468 0.9477; neighbours 2 Hf at 2.06 Å, 4 Sr at 2.52–3.19 Å
O ×4 at 0.5000 0.7500 0.7500; neighbours 2 Hf at 2.09 Å, 4 Sr at 2.85 Å
Volume 173.1 Å³ per formula unit, formation energy -43.32 eV per formula unit

CrN2
Space group P1 (No. 1), 12 atoms in the conventional cell
Cell: a = 4.915 Å, b = 5.106 Å, c = 6.760 Å, α = 76.73 °, β = 89.25 °, γ = 71.11 °
Cr ×1 at 0.7762 0.0991 0.0982; neighbours 6 N at 1.62–2.56 Å
Cr ×1 at 0.7002 0.0232 0.5217; neighbours 4 N at 1.62–1.95 Å
Cr ×1 at 0.4905 0.6494 0.1911; neighbours 5 N at 1.60–2.04 Å
Cr ×1 at 0.2200 0.4092 0.8121; neighbours 4 N at 1.63–1.90 Å
N ×1 at 0.7845 0.2677 0.3310; neighbours 3 Cr at 1.72–2.04 Å
N ×1 at 0.6022 0.8181 0.4076; neighbours 3 Cr at 1.62–2.56 Å
N ×1 at 0.0182 0.7285 0.6949; neighbours 2 Cr at 1.63–1.95 Å
N ×1 at 0.1575 0.8192 0.2104; neighbours 2 Cr at 1.60–1.98 Å
N ×1 at 0.9459 0.2329 0.9167; neighbours 2 Cr at 1.62–1.90 Å
N ×1 at 0.4141 0.4212 0.0256; neighbours 3 Cr at 1.76–1.97 Å
N ×1 at 0.6130 0.8764 0.0125; neighbours 2 Cr at 1.72–1.78 Å
N ×1 at 0.4130 0.2149 0.6442; neighbours 2 Cr at 1.75 Å
Volume 39.0 Å³ per formula unit, formation energy 1.59 eV per formula unit